## Relaxed crystal structures (computed, from a machine-learned potential, ±0.03 eV per atom)

MgMoW2Te2Se2S2
Space group Cm (No. 8), 20 atoms in the conventional cell
Cell: a = 5.748 Å, b = 3.318 Å, c = 33.538 Å, β = 94.03 °
Mg ×2 at 0.7228 0.0000 0.2278; neighbours 1 S at 2.64 Å, 1 Se at 2.90 Å
Te ×2 at 0.6744 0.5000 0.5121; neighbours 3 W at 2.69 Å
Te ×2 at 0.7206 0.5000 0.6247; neighbours 3 W at 2.69 Å
Mo ×2 at 0.3404 0.0000 0.1039; neighbours 6 S at 2.43 Å
W ×2 at 0.8642 0.0000 0.5684; neighbours 6 Te at 2.69 Å, 6 W at 3.32 Å
W ×2 at 0.6137 0.5000 0.3642; neighbours 6 Se at 2.53 Å
Se ×2 at 0.8007 0.0000 0.4138; neighbours 3 W at 2.53 Å
Se ×2 at 0.7600 0.0000 0.3146; neighbours 3 W at 2.54 Å, 1 Mg at 2.90 Å
S ×2 at 0.6553 0.0000 0.0590; neighbours 3 Mo at 2.43 Å
S ×2 at 0.6922 0.0000 0.1489; neighbours 3 Mo at 2.44 Å, 1 Mg at 2.64 Å
Volume 319.0 Å³ per formula unit, formation energy -4.31 eV per formula unit

---

MgMo3WTe2Se4S2
Space group R3m (No. 160), 39 atoms in the conventional cell
Cell: a = 3.299 Å, c = 86.220 Å
Mg ×3 at 0.3333 0.6667 0.1614; neighbours 1 Se at 2.84 Å, 1 Te at 3.11 Å
Te ×3 at 0.3333 0.6667 0.1253; neighbours 3 W at 2.68 Å, 1 Mg at 3.11 Å, 6 Te at 3.30 Å
Te ×3 at 0.3333 0.6667 0.0814; neighbours 3 W at 2.69 Å, 6 Te at 3.30 Å
Mo ×3 at 0.3333 0.6667 0.8803; neighbours 6 Se at 2.53 Å
Mo ×3 at 0.3333 0.6667 0.0244; neighbours 6 Se at 2.53 Å
Mo ×3 at 0.6667 0.3333 0.9523; neighbours 6 S at 2.43 Å
W ×3 at 0.6667 0.3333 0.1034; neighbours 6 Te at 2.68 Å, 6 W at 3.30 Å
Se ×3 at 0.3333 0.6667 0.1944; neighbours 3 Mo at 2.53 Å, 1 Mg at 2.84 Å
Se ×3 at 0.6667 0.3333 0.0052; neighbours 3 Mo at 2.53 Å
Se ×3 at 0.6667 0.3333 0.8995; neighbours 3 Mo at 2.53 Å
Se ×3 at 0.6667 0.3333 0.0436; neighbours 3 Mo at 2.53 Å
S ×3 at 0.3333 0.6667 0.9699; neighbours 3 Mo at 2.43 Å
S ×3 at 0.3333 0.6667 0.9347; neighbours 3 Mo at 2.43 Å
Volume 270.8 Å³ per formula unit, formation energy -7.12 eV per formula unit

---

MgMo2W2Te2Se4S2
Space group P1 (No. 1), 13 atoms in the conventional cell
Cell: a = 3.305 Å, b = 3.305 Å, c = 38.336 Å, α = 89.04 °, β = 88.27 °, γ = 60.01 °
Mg ×1 at 0.0147 0.5410 0.5537; neighbours 1 S at 2.65 Å, 1 Se at 2.90 Å
Te ×1 at 0.1809 0.5551 0.0550; neighbours 3 Mo at 2.68 Å, 6 Te at 3.30 Å
Te ×1 at 0.1482 0.5522 0.1532; neighbours 3 Mo at 2.68 Å, 6 Te at 3.30 Å
Mo ×1 at 0.4979 0.8870 0.1040; neighbours 6 Te at 2.68 Å, 6 Mo at 3.30 Å
Mo ×1 at 0.3950 0.8684 0.4452; neighbours 6 S at 2.43 Å
W ×1 at 0.1153 0.5462 0.2825; neighbours 6 Se at 2.53 Å
W ×1 at 0.6309 0.2074 0.6730; neighbours 6 Se at 2.53 Å
Se ×1 at 0.4342 0.8783 0.3259; neighbours 3 W at 2.53 Å
Se ×1 at 0.9496 0.5396 0.7163; neighbours 3 W at 2.53 Å
Se ×1 at 0.4631 0.8808 0.2391; neighbours 3 W at 2.53 Å
Se ×1 at 0.9789 0.5418 0.6295; neighbours 3 W at 2.53 Å, 1 Mg at 2.90 Å
S ×1 at 0.0750 0.5361 0.4059; neighbours 3 Mo at 2.43 Å
S ×1 at 0.0484 0.5340 0.4846; neighbours 3 Mo at 2.43 Å, 1 Mg at 2.65 Å
Volume 362.4 Å³ per formula unit, formation energy -6.83 eV per formula unit

---

MgMoW2Te2Se2S2
Space group P1 (No. 1), 10 atoms in the conventional cell
Cell: a = 3.306 Å, b = 3.306 Å, c = 32.901 Å, α = 87.63 °, β = 87.82 °, γ = 60.00 °
Mg ×1 at 0.8821 0.5664 0.5461; neighbours 1 S at 2.71 Å, 1 Se at 2.90 Å
Te ×1 at 0.4543 0.1281 0.9333; neighbours 3 Mo at 2.68 Å, 6 Te at 3.31 Å
Te ×1 at 0.4807 0.1621 0.8189; neighbours 3 Mo at 2.68 Å, 6 Te at 3.31 Å
Mo ×1 at 0.8008 0.4785 0.8761; neighbours 6 Te at 2.68 Å, 6 Mo at 3.31 Å
W ×1 at 0.2484 0.9403 0.4073; neighbours 6 Se at 2.53 Å
W ×1 at 0.5164 0.1994 0.6748; neighbours 6 S at 2.43 Å
Se ×1 at 0.9034 0.5919 0.4580; neighbours 3 W at 2.53 Å, 1 Mg at 2.90 Å
Se ×1 at 0.9268 0.6219 0.3568; neighbours 3 W at 2.53 Å
S ×1 at 0.8604 0.5464 0.6287; neighbours 3 W at 2.44 Å, 1 Mg at 2.71 Å
S ×1 at 0.8391 0.5191 0.7208; neighbours 3 W at 2.43 Å
Volume 311.0 Å³ per formula unit, formation energy -4.64 eV per formula unit